# Crystal structures of CuFeS2 (computed, ±3 kJ/mol)

a) P-4m2, 72.7 Å³ per formula unit, energy above the lowest 2.6 kJ/mol; a = 3.724 Å, c = 5.247 Å
   Fe (0.000, 0.000, 0.000): 4 S at 2.27 Å
   Cu (0.500, 0.500, 0.500): 4 S at 2.28 Å
   S (0.000, 0.500, 0.752): 2 Fe at 2.27 Å, 2 Cu at 2.28 Å
b) P3m1, 75.0 Å³ per formula unit, energy above the lowest 39.5 kJ/mol; a = 3.794 Å, c = 6.015 Å
   Fe (0.333, 0.667, 0.632): 4 S at 2.25–2.32 Å
   Cu (0.667, 0.333, 0.353): 4 S at 2.26–2.44 Å
   S (0.333, 0.667, 0.257): 1 Fe at 2.25 Å, 3 Cu at 2.26 Å
   S (0.667, 0.333, 0.759): 3 Fe at 2.32 Å, 1 Cu at 2.44 Å
c) P-4m2, 72.7 Å³ per formula unit, energy above the lowest 78.5 kJ/mol; a = 3.595 Å, c = 5.623 Å
   Fe (0.500, 0.500, 0.000): 4 S at 2.25 Å
   Cu (0.500, 0.500, 0.500): 4 S at 2.31 Å
   S (0.500, 0.000, 0.758): 2 Fe at 2.25 Å, 2 Cu at 2.31 Å
d) R3m, 66.3 Å³ per formula unit, energy above the lowest 30.1 kJ/mol; a = 3.557 Å, c = 18.155 Å
   Fe (0.333, 0.667, 0.670): 6 S at 2.37–2.58 Å
   Cu (0.000, 0.000, 0.857): 4 S at 2.21–2.33 Å
   S (0.000, 0.000, 0.735): 1 Cu at 2.21 Å, 3 Fe at 2.37 Å
   S (0.333, 0.667, 0.917): 3 Cu at 2.33 Å, 3 Fe at 2.58 Å
e) I-42d, 72.7 Å³ per formula unit, energy above the lowest 0.0 kJ/mol; a = 5.269 Å, c = 10.474 Å
   Fe (0.000, 0.500, 0.250): 4 S at 2.26 Å
   Cu (0.500, 0.500, 0.000): 4 S at 2.29 Å
   S (0.250, 0.255, 0.375): 2 Fe at 2.26 Å, 2 Cu at 2.29 Å


# Crystal structures of FeCu3 (±7 meV/atom)

1) P4/mmm, 46.9 Å³ per formula unit, energy above the lowest 0 meV/atom
   Fe: 4 Fe at 2.52 Å, 8 Cu at 2.58 Å
   Cu: 8 Cu at 2.52–2.55 Å, 4 Fe at 2.58 Å
   Cu: 12 Cu at 2.52–2.55 Å
2) P6_3/mmc, 47.7 Å³ per formula unit, energy above the lowest 91 meV/atom
   Fe: 12 Cu at 2.56 Å
   Cu: 8 Cu at 2.56–2.57 Å, 4 Fe at 2.56 Å


# Crystal structures of MgCu5FeS4 (±7 kJ/mol)

a) R3m, 163.0 Å³ per formula unit, relative energy 0.0 kJ/mol
   Mg: 6 S at 2.61–2.68 Å
   Fe: 4 S at 2.40–2.41 Å
   Cu: 3 to 4 S at 2.36–2.43 Å
   S: 3 to 8 Cu at 2.36–2.43 Å, 0 to 3 Fe at 2.40–2.41 Å, 0 to 3 Mg at 2.61–2.68 Å

b) P1, 196.2 Å³ per formula unit, relative energy 20.8 kJ/mol
   Mg: 4 S at 2.41–2.47 Å
   Fe: 3 S at 2.28–2.37 Å, 1 Cu at 2.51 Å
   Cu: 2 to 3 S at 2.16–2.79 Å, 0 to 1 Fe at 2.51 Å
   S: 0 to 3 Fe at 2.28–2.37 Å, 1 to 6 Cu at 2.16–2.79 Å, 0 to 3 Mg at 2.41–2.47 Å